## Relaxed crystal structures (calculated, machine-learned potential, ±0.03 eV per atom)

### CeTaO3
Space group Pm-3m (No. 221), 5 atoms in the conventional cell
Cell: a = 4.011 Å
Ce ×1 at 0.5000 0.5000 0.5000; neighbours 12 O at 2.84 Å
Ta ×1 at 0.0000 0.0000 0.0000; neighbours 6 O at 2.01 Å
O ×3 at 0.0000 0.0000 0.5000; neighbours 2 Ta at 2.01 Å, 4 Ce at 2.84 Å
Volume 64.5 Å³ per formula unit, formation energy -14.45 eV per formula unit

### CeTa3O9
Space group C2/m (No. 12), 52 atoms in the conventional cell
Cell: a = 12.401 Å, b = 7.605 Å, c = 6.559 Å, β = 93.51 °
Ce ×4 at 0.2386 0.5000 0.5472; neighbours 11 O at 2.43–3.15 Å
Ta ×8 at 0.9677 0.7492 0.7378; neighbours 7 O at 1.91–2.22 Å
Ta ×4 at 0.7500 0.2500 0.0000; neighbours 6 O at 1.95–1.99 Å
O ×8 at 0.7940 0.7163 0.7221; neighbours 2 Ta at 1.95–2.16 Å, 2 Ce at 2.43–2.52 Å
O ×8 at 0.9083 0.2167 0.0474; neighbours 3 Ta at 1.99–2.22 Å
O ×8 at 0.0916 0.7299 0.5663; neighbours 2 Ta at 1.96–2.09 Å, 2 Ce at 2.53–3.07 Å
O ×4 at 0.4319 0.5000 0.7036; neighbours 2 Ta at 1.97 Å, 1 Ce at 2.55 Å
O ×4 at 0.0391 0.5000 0.2259; neighbours 2 Ta at 1.91 Å, 1 Ce at 3.15 Å
O ×4 at 0.2307 0.5000 0.9250; neighbours 2 Ta at 1.97 Å, 1 Ce at 2.49 Å
Volume 154.4 Å³ per formula unit, formation energy -43.02 eV per formula unit

### Ce3TaO7
Space group Cmcm (No. 63), 44 atoms in the conventional cell
Cell: a = 11.003 Å, b = 7.459 Å, c = 7.693 Å
Ce ×8 at 0.7272 0.2973 0.2500; neighbours 7 O at 2.30–2.69 Å
Ce ×4 at 0.0000 0.5000 0.0000; neighbours 8 O at 2.40–2.72 Å
Ta ×4 at 0.5000 0.5000 0.0000; neighbours 6 O at 1.99 Å
O ×8 at 0.8702 0.4757 0.7500; neighbours 4 Ce at 2.30–2.40 Å
O ×16 at 0.6256 0.3123 0.5344; neighbours 1 Ta at 1.99 Å, 3 Ce at 2.46–2.72 Å
O ×4 at 0.5000 0.5680 0.7500; neighbours 2 Ta at 1.99 Å, 2 Ce at 2.69 Å
Volume 157.8 Å³ per formula unit, formation energy -40.59 eV per formula unit

### CeTa7O19
Space group P-6c2 (No. 188), 54 atoms in the conventional cell
Cell: a = 6.203 Å, c = 19.954 Å
Ce ×2 at 0.3333 0.6667 0.0000; neighbours 8 O at 2.44–2.62 Å
Ta ×12 at 0.0280 0.6956 0.1562; neighbours 7 O at 1.90–2.41 Å
Ta ×2 at 0.0000 0.0000 0.0000; neighbours 6 O at 1.98 Å
O ×6 at 0.0878 0.7075 0.2500; neighbours 2 Ta at 1.90 Å
O ×12 at 0.4173 0.0836 0.1537; neighbours 3 Ta at 1.99–2.41 Å
O ×4 at 0.0000 0.0000 0.1688; neighbours 3 Ta at 2.00 Å
O ×4 at 0.3333 0.6667 0.1311; neighbours 3 Ta at 2.05 Å, 1 Ce at 2.62 Å
O ×12 at 0.0427 0.7623 0.0570; neighbours 2 Ta at 1.98–2.02 Å, 1 Ce at 2.44 Å
Volume 332.5 Å³ per formula unit, formation energy -86.30 eV per formula unit